Crystal structures (calculated, machine-learned potential, ±0.05 eV/atom)

### Li3CuS2
Space group P4_2/nmc (No. 137), 12 atoms in the conventional cell, origin choice 2
Cell: a = 3.728 Å, c = 12.068 Å
Li ×2 at 0.2500 0.7500 0.7500; neighbours 4 S at 2.38 Å
Li ×4 at 0.2500 0.2500 0.4273; neighbours 5 S at 2.41–2.72 Å
Cu ×2 at 0.2500 0.7500 0.2500; neighbours 4 S at 2.38 Å
S ×4 at 0.7500 0.7500 0.3728; neighbours 2 Cu at 2.38 Å, 7 Li at 2.38–2.72 Å
Volume 83.9 Å³ per formula unit, formation energy -1.185 eV/atom

### Li2Cu4S3
Space group Pnma (No. 62), 36 atoms in the conventional cell
Cell: a = 7.856 Å, b = 10.796 Å, c = 6.180 Å
Li ×4 at 0.5000 0.0000 0.5000; neighbours 4 S at 2.68–2.72 Å
Li ×4 at 0.4881 0.7500 0.1718; neighbours 5 S at 2.36–2.68 Å
Cu ×8 at 0.6368 0.0756 0.1048; neighbours 3 S at 2.23–2.38 Å
Cu ×4 at 0.6601 0.7500 0.4966; neighbours 3 S at 2.19–2.36 Å
Cu ×4 at 0.7072 0.2500 0.4667; neighbours 4 S at 2.30–2.51 Å
S ×4 at 0.4958 0.2500 0.2094; neighbours 5 Cu at 2.19–2.51 Å, 1 Li at 2.36 Å
S ×8 at 0.7471 0.5953 0.2512; neighbours 4 Cu at 2.23–2.45 Å, 4 Li at 2.57–2.72 Å
Volume 131.0 Å³ per formula unit, formation energy -0.623 eV/atom

### Li2Cu4S3
Space group Pnma (No. 62), 36 atoms in the conventional cell
Cell: a = 10.167 Å, b = 3.850 Å, c = 14.156 Å
Li ×4 at 0.0539 0.7500 0.7735; neighbours 4 S at 2.35–2.50 Å
Li ×4 at 0.0975 0.7500 0.3602; neighbours 5 S at 2.51–2.67 Å
Cu ×4 at 0.3583 0.2500 0.5339; neighbours 2 S at 2.18 Å
Cu ×4 at 0.2080 0.2500 0.1528; neighbours 3 S at 2.25–2.34 Å
Cu ×4 at 0.0969 0.2500 0.5158; neighbours 4 S at 2.34–2.51 Å
Cu ×4 at 0.1110 0.2500 0.9001; neighbours 3 S at 2.29–2.31 Å
S ×4 at 0.2324 0.7500 0.8946; neighbours 4 Cu at 2.18–2.44 Å, 3 Li at 2.50–2.63 Å
S ×4 at 0.0797 0.7500 0.6086; neighbours 4 Cu at 2.25–2.51 Å, 3 Li at 2.35–2.67 Å
S ×4 at 0.0845 0.7500 0.1830; neighbours 4 Cu at 2.19–2.34 Å, 3 Li at 2.46–2.51 Å
Volume 138.5 Å³ per formula unit, formation energy -0.670 eV/atom

### LiCu2Si
Space group Fm-3m (No. 225), 16 atoms in the conventional cell
Cell: a = 5.730 Å
Li ×4 at 0.0000 0.0000 0.5000; neighbours 8 Cu at 2.48 Å, 6 Si at 2.86 Å
Cu ×8 at 0.2500 0.7500 0.7500; neighbours 4 Li at 2.48 Å, 4 Si at 2.48 Å, 6 Cu at 2.86 Å
Si ×4 at 0.5000 0.0000 0.5000; neighbours 8 Cu at 2.48 Å, 6 Li at 2.86 Å
Volume 47.0 Å³ per formula unit, formation energy -0.197 eV/atom
Same arrangement of atoms: BaCaYb2, TiCu2Sn, FeRu2Sn, Ni2ZnGe

### Li7CuSi2
Space group Pnma (No. 62), 40 atoms in the conventional cell
Cell: a = 7.915 Å, b = 4.418 Å, c = 17.069 Å
Li ×4 at 0.0176 0.2500 0.3178; neighbours 7 Li at 2.57–2.78 Å, 2 Si at 2.69–2.80 Å
Li ×4 at 0.0522 0.2500 0.4682; neighbours 7 Li at 2.58–3.11 Å, 3 Cu at 2.60–3.08 Å, 3 Si at 2.67–2.85 Å
Li ×4 at 0.3139 0.2500 0.7576; neighbours 3 Si at 2.58–2.65 Å, 6 Li at 2.65–2.78 Å
Li ×4 at 0.3423 0.2500 0.3126; neighbours 7 Li at 2.51–2.81 Å, 2 Si at 2.67–2.73 Å
Li ×4 at 0.3883 0.2500 0.4580; neighbours 7 Li at 2.51–3.17 Å, 3 Cu at 2.65–2.75 Å, 2 Si at 2.84 Å
Li ×4 at 0.4855 0.2500 0.6241; neighbours 3 Si at 2.62–2.69 Å, 7 Li at 2.65–2.94 Å, 2 Cu at 3.12 Å
Li ×4 at 0.6454 0.2500 0.8782; neighbours 7 Li at 2.67–3.11 Å, 3 Si at 2.71–2.75 Å, 2 Cu at 2.83 Å
Cu ×4 at 0.2235 0.2500 0.0384; neighbours 2 Si at 2.30 Å, 10 Li at 2.60–3.12 Å
Si ×4 at 0.1786 0.2500 0.1717; neighbours 1 Cu at 2.30 Å, 10 Li at 2.65–2.80 Å
Si ×4 at 0.3093 0.2500 0.9086; neighbours 1 Cu at 2.32 Å, 8 Li at 2.58–2.85 Å
Volume 149.2 Å³ per formula unit, formation energy -0.237 eV/atom

### LiCu2Zn
Space group Cm (No. 8), 8 atoms in the conventional cell
Cell: a = 8.776 Å, b = 2.615 Å, c = 4.478 Å, β = 100.26 °
Li ×2 at 0.6280 0.0000 0.7634; neighbours 7 Cu at 2.55–2.64 Å, 2 Li at 2.62 Å, 3 Zn at 2.62–2.74 Å
Zn ×2 at 0.3669 0.5000 0.4863; neighbours 7 Cu at 2.57–2.63 Å, 2 Zn at 2.62 Å, 3 Li at 2.62–2.74 Å
Cu ×2 at 0.6220 0.5000 0.2538; neighbours 4 Li at 2.56–2.62 Å, 5 Cu at 2.56–2.74 Å, 3 Zn at 2.57–2.63 Å
Cu ×2 at 0.3829 0.0000 0.9965; neighbours 3 Li at 2.55–2.64 Å, 5 Cu at 2.56–2.74 Å, 4 Zn at 2.58–2.61 Å
Volume 50.6 Å³ per formula unit, formation energy -0.075 eV/atom